# Crystal structures (calculated, from a machine-learned potential, ±0.05 eV/atom)

VN
Space group Fm-3m (No. 225), 8 atoms in the conventional cell
Cell: a = 4.116 Å
V ×4 at 0.0000 0.0000 0.5000; neighbours 6 N at 2.06 Å
N ×4 at 0.0000 0.0000 0.0000; neighbours 6 V at 2.06 Å
Volume 17.4 Å³ per formula unit, formation energy -1.049 eV/atom

Sm2HfCo16
Space group P-3m1 (No. 164), 38 atoms in the conventional cell
Cell: a = 8.399 Å, c = 8.207 Å
Sm ×2 at 0.3333 0.6667 0.7356; neighbours 19 Co at 2.70–3.25 Å, 1 Hf at 3.09 Å, 3 Sm at 4.85 Å
Sm ×2 at 0.0000 0.0000 0.2520; neighbours 18 Co at 2.94–3.27 Å, 5 Sm at 4.07–4.85 Å
Hf ×2 at 0.6667 0.3333 0.8876; neighbours 13 Co at 2.41–2.74 Å, 1 Sm at 3.09 Å
Co ×12 at 0.3284 0.3679 0.2518; neighbours 10 Co at 2.42–3.42 Å, 1 Hf at 2.74 Å, 2 Sm at 2.94–3.00 Å
Co ×3 at 0.5000 0.5000 0.5000; neighbours 10 Co at 2.42–2.54 Å, 2 Sm at 3.10 Å
Co ×3 at 0.5000 0.5000 0.0000; neighbours 8 Co at 2.45–2.46 Å, 2 Hf at 2.59 Å, 2 Sm at 3.25 Å
Co ×6 at 0.1664 0.8336 0.5135; neighbours 9 Co at 2.43–2.58 Å, 3 Sm at 3.04–3.23 Å
Co ×6 at 0.8373 0.1627 0.0233; neighbours 8 Co at 2.40–2.58 Å, 1 Hf at 2.72 Å, 3 Sm at 3.02–3.27 Å
Co ×2 at 0.3333 0.6667 0.4062; neighbours 1 Hf at 2.41 Å, 12 Co at 2.54–2.79 Å, 1 Sm at 2.70 Å
Volume 250.7 Å³ per formula unit, formation energy -0.107 eV/atom

Y3NiAl3Ge2
Space group P-62m (No. 189), 9 atoms in the conventional cell
Cell: a = 6.916 Å, c = 4.146 Å
Y ×3 at 0.0000 0.5955 0.5000; neighbours 1 Ni at 2.80 Å, 4 Ge at 2.95 Å, 6 Al at 3.19–3.28 Å, 6 Y at 3.64–4.15 Å
Al ×3 at 0.2286 0.0000 0.0000; neighbours 2 Ni at 2.61 Å, 2 Al at 2.74 Å, 2 Ge at 2.74 Å, 6 Y at 3.19–3.28 Å
Ni ×1 at 0.0000 0.0000 0.5000; neighbours 6 Al at 2.61 Å, 3 Y at 2.80 Å
Ge ×2 at 0.6667 0.3333 0.0000; neighbours 3 Al at 2.74 Å, 6 Y at 2.95 Å
Volume 171.8 Å³ per formula unit, formation energy -0.820 eV/atom

BeLa3SbS7
Space group P6_3 (No. 173), 24 atoms in the conventional cell
Cell: a = 10.114 Å, c = 6.298 Å
La ×6 at 0.1455 0.3966 0.2425; neighbours 8 S at 2.79–3.72 Å
Be ×2 at 0.3333 0.6667 0.6562; neighbours 4 S at 2.13–2.17 Å
Sb ×2 at 0.0000 0.0000 0.9707; neighbours 3 S at 2.49 Å
S ×6 at 0.0975 0.2543 0.7986; neighbours 1 Sb at 2.49 Å, 4 La at 3.06–3.72 Å
S ×6 at 0.4119 0.5233 0.5273; neighbours 1 Be at 2.13 Å, 3 La at 2.79–3.00 Å
S ×2 at 0.3333 0.6667 0.0001; neighbours 1 Be at 2.17 Å, 3 La at 2.87 Å
Volume 278.9 Å³ per formula unit, formation energy -1.737 eV/atom